## Reactions of solids, 0 K (computed)

4 NaBr + HfSe2 = 2 Na2Se + HfBr4
Formation energies (kcal/mol): NaBr -85; HfSe2 -106; Na2Se -88; HfBr4 -169.
ΔE = 2×(-88) + 1×(-169) − 4×(-85) − 1×(-106) = 101 ± 8 kcal/mol

2 Na2Se + ZrF4 = 4 NaF + ZrSe2
Formation energies (kcal/mol): Na2Se -88; ZrF4 -459; NaF -138; ZrSe2 -105.
ΔE = 4×(-138) + 1×(-105) − 2×(-88) − 1×(-459) = -22 ± 8 kcal/mol


2 NaF + MgI2 ⟶ 2 NaI + MgF2
Formation energies (kcal/mol): NaF -137.7; MgI2 -87.8; NaI -69.3; MgF2 -269.4.
ΔE = 2×(-69.3) + 1×(-269.4) − 2×(-137.7) − 1×(-87.8) ≈ -45 ± 1.2 kcal/mol

Mg3N2 + 3 CdBr2 ⟶ 3 MgBr2 + Cd3N2
Formation energies (kcal/mol): Mg3N2 -104.6; CdBr2 -73.0; MgBr2 -122.4; Cd3N2 54.6.
ΔE = 3×(-122.4) + 1×(54.6) − 1×(-104.6) − 3×(-73.0) ≈ 11 ± 11 kcal/mol

2 CsF + BeCl2 ⟶ 2 CsCl + BeF2
Formation energies (kcal/mol): CsF -132.72; BeCl2 -119.70; CsCl -106.10; BeF2 -247.39.
ΔE = 2×(-106.10) + 1×(-247.39) − 2×(-132.72) − 1×(-119.70) ≈ -74 ± 1.2 kcal/mol

3 ZnF2 + 2 ScI3 ⟶ 3 ZnI2 + 2 ScF3
Formation energies (kcal/mol): ZnF2 -184.6; ScI3 -119.8; ZnI2 -51.9; ScF3 -395.0.
ΔE = 3×(-51.9) + 2×(-395.0) − 3×(-184.6) − 2×(-119.8) ≈ -152 ± 3 kcal/mol


2 KCl + CdO → K2O + CdCl2   92 ± 2 kcal/mol
3 BaF2 + Nd2S3 → 3 BaS + 2 NdF3   -2 ± 7 kcal/mol


4 NdN + 3 ZrO2 -> 2 Nd2O3 + Zr3N4   -55 ± 13 kcal/mol
6 LiF + Nd2Se3 -> 3 Li2Se + 2 NdF3   29 ± 12 kcal/mol
K2O + CdS -> K2S + CdO   -28 ± 3 kcal/mol
YI3 + LuBr3 -> YBr3 + LuI3   2 ± 1.3 kcal/mol
Ag2O + BeI2 -> 2 AgI + BeO   -117 ± 2 kcal/mol
Cd3N2 + Gd2Te3 -> 3 CdTe + 2 GdN   -100 ± 8 kcal/mol
2 K3N + 3 Ag2Se -> 3 K2Se + 2 Ag3N   -173 ± 13 kcal/mol
3 BaS + 2 NdBr3 -> 3 BaBr2 + Nd2S3   -73 ± 7 kcal/mol


4 YF3 + Zr3N4 -> 4 YN + 3 ZrF4
Formation energies (kcal/mol): YF3 -414.5; Zr3N4 -271.7; YN -88.9; ZrF4 -458.6.
ΔE = 4×(-88.9) + 3×(-458.6) − 4×(-414.5) − 1×(-271.7) ≈ 198 ± 18 kcal/mol

2 Y2O3 + 3 HfSe2 -> 2 Y2Se3 + 3 HfO2
Formation energies (kcal/mol): Y2O3 -459.8; HfSe2 -106.2; Y2Se3 -253.3; HfO2 -268.2.
ΔE = 2×(-253.3) + 3×(-268.2) − 2×(-459.8) − 3×(-106.2) ≈ -73 ± 13 kcal/mol

2 MgO + HfTe2 -> 2 MgTe + HfO2
Formation energies (kcal/mol): MgO -144.3; HfTe2 -68.5; MgTe -49.6; HfO2 -268.2.
ΔE = 2×(-49.6) + 1×(-268.2) − 2×(-144.3) − 1×(-68.5) ≈ -10 ± 5 kcal/mol

BeI2 + BaCl2 -> BeCl2 + BaI2
Formation energies (kcal/mol): BeI2 -50; BaCl2 -207; BeCl2 -120; BaI2 -146.
ΔE = 1×(-120) + 1×(-146) − 1×(-50) − 1×(-207) = -9 ± 1 kcal/mol

Y2O3 + La2Se3 -> Y2Se3 + La2O3
Formation energies (kcal/mol): Y2O3 -459.8; La2Se3 -265.5; Y2Se3 -253.3; La2O3 -428.3.
ΔE = 1×(-253.3) + 1×(-428.3) − 1×(-459.8) − 1×(-265.5) ≈ 44 ± 7 kcal/mol

3 CdF2 + 2 GaBr3 -> 3 CdBr2 + 2 GaF3
Formation energies (kcal/mol): CdF2 -168.6; GaBr3 -89.2; CdBr2 -73.0; GaF3 -271.3.
ΔE = 3×(-73.0) + 2×(-271.3) − 3×(-168.6) − 2×(-89.2) ≈ -77 ± 3 kcal/mol

Li3N + NdI3 -> 3 LiI + NdN
Formation energies (kcal/mol): Li3N -40; NdI3 -142; LiI -65; NdN -73.
ΔE = 3×(-65) + 1×(-73) − 1×(-40) − 1×(-142) = -86 ± 6 kcal/mol

Ag3N + LaBr3 -> 3 AgBr + LaN
Formation energies (kcal/mol): Ag3N 76.2; LaBr3 -211.5; AgBr -22.4; LaN -65.1.
ΔE = 3×(-22.4) + 1×(-65.1) − 1×(76.2) − 1×(-211.5) ≈ 3 ± 6 kcal/mol

2 AlCl3 + Gd2Se3 -> Al2Se3 + 2 GdCl3
Formation energies (kcal/mol): AlCl3 -170; Gd2Se3 -250; Al2Se3 -122; GdCl3 -243.
ΔE = 1×(-122) + 2×(-243) − 2×(-170) − 1×(-250) = -18 ± 9 kcal/mol

3 RbI + GaCl3 -> 3 RbCl + GaI3
Formation energies (kcal/mol): RbI -79.7014; GaCl3 -124.7769; RbCl -104.2175; GaI3 -53.7311.
ΔE = 3×(-104.2175) + 1×(-53.7311) − 3×(-79.7014) − 1×(-124.7769) ≈ -3 ± 1.7 kcal/mol


MgO + ZnF2 ⟶ MgF2 + ZnO
Formation energies (kcal/mol): MgO -144.3; ZnF2 -184.6; MgF2 -269.4; ZnO -84.2.
ΔE = 1×(-269.4) + 1×(-84.2) − 1×(-144.3) − 1×(-184.6) ≈ -25 ± 1.9 kcal/mol

Al2O3 + 2 LaBr3 ⟶ 2 AlBr3 + La2O3
Formation energies (kcal/mol): Al2O3 -402.7; LaBr3 -211.5; AlBr3 -118.9; La2O3 -428.3.
ΔE = 2×(-118.9) + 1×(-428.3) − 1×(-402.7) − 2×(-211.5) ≈ 160 ± 5 kcal/mol